Crystal structures (calculated, machine-learned potential, ±5 kJ/mol per atom)

RbNdNb2O7
Space group P4/mmm (No. 123), 11 atoms in the conventional cell
Cell: a = 3.853 Å, c = 10.990 Å
Rb ×1 at 0.0000 0.0000 0.5000; neighbours 8 O at 3.11 Å
Nd ×1 at 0.0000 0.0000 0.0000; neighbours 12 O at 2.62–2.72 Å
Nb ×2 at 0.5000 0.5000 0.2024; neighbours 6 O at 1.77–2.22 Å
O ×4 at 0.5000 0.0000 0.1620; neighbours 2 Nb at 1.98 Å, 2 Nd at 2.62 Å
O ×2 at 0.5000 0.5000 0.3637; neighbours 1 Nb at 1.77 Å, 4 Rb at 3.11 Å
O ×1 at 0.5000 0.5000 0.0000; neighbours 2 Nb at 2.22 Å, 4 Nd at 2.72 Å
Volume 163.1 Å³ per formula unit, formation energy -3242 kJ/mol

Ho2Ge2O7
Space group P-1 (No. 2), 44 atoms in the conventional cell
Cell: a = 6.741 Å, b = 6.743 Å, c = 12.233 Å, α = 91.31 °, β = 95.97 °, γ = 92.06 °
Ho ×2 at 0.6655 0.9617 0.8857; neighbours 8 O at 2.24–3.08 Å
Ho ×2 at 0.8925 0.8872 0.6388; neighbours 8 O at 2.24–2.62 Å
Ho ×2 at 0.1653 0.6896 0.8840; neighbours 8 O at 2.27–2.60 Å
Ho ×2 at 0.8140 0.6143 0.3658; neighbours 8 O at 2.21–3.20 Å
Ge ×2 at 0.3665 0.8708 0.6219; neighbours 4 O at 1.72–1.77 Å
Ge ×2 at 0.8597 0.8330 0.1139; neighbours 4 O at 1.72–1.77 Å
Ge ×2 at 0.2926 0.6148 0.4028; neighbours 4 O at 1.72–1.76 Å
Ge ×2 at 0.6571 0.4930 0.8293; neighbours 4 O at 1.72–1.85 Å
O ×2 at 0.3349 0.0015 0.9192; neighbours 1 Ge at 1.77 Å, 3 Ho at 2.33–2.39 Å
O ×2 at 0.0272 0.0035 0.1871; neighbours 1 Ge at 1.75 Å, 3 Ho at 2.24–2.60 Å
O ×2 at 0.7916 0.9458 0.4298; neighbours 1 Ge at 1.75 Å, 3 Ho at 2.37–2.62 Å
O ×2 at 0.5874 0.9467 0.6973; neighbours 1 Ge at 1.72 Å, 2 Ho at 2.29–2.31 Å
O ×2 at 0.9096 0.7671 0.9825; neighbours 1 Ge at 1.73 Å, 2 Ho at 2.27–2.38 Å
O ×2 at 0.1062 0.7772 0.3708; neighbours 1 Ge at 1.72 Å, 2 Ho at 2.22–2.27 Å
O ×2 at 0.1978 0.7219 0.6884; neighbours 1 Ge at 1.76 Å, 3 Ho at 2.34–2.44 Å
O ×2 at 0.4454 0.7119 0.5189; neighbours 2 Ge at 1.76 Å, 1 Ho at 3.20 Å
O ×2 at 0.2877 0.7025 0.0852; neighbours 1 Ge at 1.73 Å, 2 Ho at 2.29–2.51 Å
O ×2 at 0.7955 0.6273 0.1844; neighbours 1 Ge at 1.72 Å, 2 Ho at 2.21–2.31 Å
O ×2 at 0.5034 0.6655 0.8785; neighbours 1 Ge at 1.72 Å, 2 Ho at 2.24–2.30 Å
O ×2 at 0.8589 0.6131 0.7757; neighbours 1 Ge at 1.75 Å, 3 Ho at 2.37–3.08 Å
O ×2 at 0.8399 0.5872 0.5497; neighbours 1 Ge at 1.75 Å, 3 Ho at 2.25–2.86 Å
O ×2 at 0.4677 0.5960 0.3061; neighbours 2 Ge at 1.76–1.85 Å, 1 Ho at 2.37 Å
Volume 138.1 Å³ per formula unit, formation energy -3134 kJ/mol

Mg6NiBi
Space group Amm2 (No. 38), 16 atoms in the conventional cell
Cell: a = 4.819 Å, b = 6.581 Å, c = 10.574 Å
Mg ×4 at 0.5000 0.7422 0.0924; neighbours 1 Ni at 2.90 Å, 8 Mg at 3.00–3.39 Å, 2 Bi at 3.11 Å
Mg ×4 at 0.0000 0.7788 0.9092; neighbours 7 Mg at 2.91–3.31 Å, 2 Ni at 2.96 Å, 2 Bi at 3.12 Å
Mg ×2 at 0.0000 0.5000 0.1695; neighbours 2 Ni at 2.90 Å, 10 Mg at 2.92–3.31 Å
Mg ×2 at 0.0000 0.5000 0.6576; neighbours 10 Mg at 3.00–3.29 Å, 2 Bi at 3.08 Å
Ni ×2 at 0.5000 0.5000 0.3214; neighbours 8 Mg at 2.90–2.96 Å, 2 Bi at 3.30 Å
Bi ×2 at 0.5000 0.5000 0.8393; neighbours 10 Mg at 3.08–3.12 Å, 2 Ni at 3.30 Å
Volume 167.7 Å³ per formula unit, formation energy 8 kJ/mol

Sc2CoTl
Space group Fm-3m (No. 225), 16 atoms in the conventional cell
Cell: a = 6.753 Å
Sc ×8 at 0.7500 0.7500 0.7500; neighbours 4 Co at 2.92 Å, 4 Tl at 2.92 Å, 6 Sc at 3.38 Å
Tl ×4 at 0.0000 0.0000 0.0000; neighbours 8 Sc at 2.92 Å, 6 Co at 3.38 Å
Co ×4 at 0.5000 0.5000 0.5000; neighbours 8 Sc at 2.92 Å, 6 Tl at 3.38 Å
Volume 77.0 Å³ per formula unit, formation energy -112 kJ/mol

CoPSe
Space group P2_13 (No. 198), 12 atoms in the conventional cell
Cell: a = 5.566 Å
Co ×4 at 0.9895 0.0105 0.5105; neighbours 3 P at 2.27 Å, 3 Se at 2.37 Å
P ×4 at 0.3820 0.6180 0.1180; neighbours 3 Co at 2.27 Å, 1 Se at 2.29 Å
Se ×4 at 0.6199 0.3801 0.8801; neighbours 1 P at 2.29 Å, 3 Co at 2.37 Å
Volume 43.1 Å³ per formula unit, formation energy -153 kJ/mol

LiCuP2O6
Space group P2_1/c (No. 14), 80 atoms in the conventional cell
Cell: a = 11.410 Å, b = 8.761 Å, c = 11.510 Å, β = 118.58 °
Li ×4 at 0.6958 0.2422 0.4285; neighbours 4 O at 1.91–2.06 Å
Li ×4 at 0.8249 0.0372 0.3347; neighbours 4 O at 1.84–2.08 Å
Cu ×4 at 0.7639 0.8745 0.5168; neighbours 2 O at 1.88 Å
Cu ×4 at 0.7013 0.4210 0.2158; neighbours 3 O at 1.93–2.37 Å
P ×4 at 0.4705 0.2799 0.4912; neighbours 4 O at 1.48–1.60 Å
P ×4 at 0.9886 0.7309 0.4893; neighbours 4 O at 1.48–1.59 Å
P ×4 at 0.0087 0.9977 0.1940; neighbours 4 O at 1.46–1.61 Å
P ×4 at 0.5215 0.9968 0.1989; neighbours 4 O at 1.48–1.59 Å
O ×4 at 0.8674 0.2314 0.4363; neighbours 1 P at 1.48 Å, 2 Li at 1.92–1.99 Å
O ×4 at 0.8632 0.4326 0.2017; neighbours 1 P at 1.49 Å, 1 Cu at 1.93 Å
O ×4 at 0.5814 0.4031 0.2892; neighbours 1 P at 1.49 Å, 1 Cu at 1.93 Å, 1 Li at 2.06 Å
O ×4 at 0.8932 0.8610 0.4594; neighbours 1 P at 1.50 Å, 1 Cu at 1.89 Å, 1 Li at 2.00 Å
O ×4 at 0.4126 0.3980 0.3703; neighbours 2 P at 1.59 Å
O ×4 at 0.8997 0.0273 0.2240; neighbours 1 P at 1.46 Å, 1 Li at 1.84 Å
O ×4 at 0.3805 0.1452 0.4484; neighbours 1 P at 1.49 Å, 1 Cu at 1.88 Å
O ×4 at 0.0514 0.3975 0.4387; neighbours 2 P at 1.59 Å
O ×4 at 0.6362 0.0608 0.3182; neighbours 1 P at 1.48 Å, 2 Li at 1.94–2.08 Å
O ×4 at 0.9513 0.6531 0.3528; neighbours 2 P at 1.57–1.61 Å
O ×4 at 0.6152 0.2422 0.0404; neighbours 1 P at 1.48 Å, 1 Li at 1.91 Å, 1 Cu at 2.37 Å
O ×4 at 0.5575 0.6285 0.4045; neighbours 2 P at 1.59 Å
Volume 126.3 Å³ per formula unit, formation energy -2132 kJ/mol

CaCu3O4
Space group Pm-3n (No. 223), 16 atoms in the conventional cell
Cell: a = 5.535 Å
Ca ×2 at 0.5000 0.5000 0.5000; neighbours 8 O at 2.40 Å
Cu ×6 at 0.5000 0.0000 0.7500; neighbours 4 O at 1.96 Å
O ×8 at 0.7500 0.7500 0.7500; neighbours 3 Cu at 1.96 Å, 2 Ca at 2.40 Å
Volume 84.8 Å³ per formula unit, formation energy -1106 kJ/mol

Mg4Pr23Ni7
Space group P6_3mc (No. 186), 68 atoms in the conventional cell
Cell: a = 9.871 Å, c = 22.299 Å
Pr ×6 at 0.2073 0.4146 0.4484; neighbours 2 Ni at 2.79–2.87 Å, 2 Mg at 3.61 Å, 10 Pr at 3.70–3.75 Å
Pr ×6 at 0.5401 0.4599 0.0856; neighbours 3 Ni at 2.91–2.96 Å, 11 Pr at 3.69–3.76 Å
Pr ×2 at 0.3333 0.6667 0.1428; neighbours 3 Ni at 2.90 Å, 12 Pr at 3.51–3.95 Å
Pr ×6 at 0.2072 0.4144 0.7206; neighbours 3 Ni at 2.85–3.67 Å, 2 Mg at 3.61–3.62 Å, 10 Pr at 3.64–3.78 Å
Pr ×6 at 0.4224 0.2112 0.4925; neighbours 1 Mg at 3.40 Å, 11 Pr at 3.47–3.95 Å, 2 Ni at 3.56 Å
Pr ×6 at 0.7432 0.8716 0.1346; neighbours 4 Ni at 2.82–3.54 Å, 1 Mg at 3.39 Å, 10 Pr at 3.47–3.80 Å
Pr ×6 at 0.5427 0.4573 0.3571; neighbours 2 Mg at 3.38 Å, 2 Ni at 3.46–3.58 Å, 10 Pr at 3.54–3.73 Å
Pr ×2 at 0.0000 0.0000 0.4980; neighbours 3 Ni at 2.85 Å, 3 Mg at 3.51 Å, 9 Pr at 3.61–3.75 Å
Pr ×6 at 0.7952 0.5905 0.7824; neighbours 3 Ni at 2.85 Å, 3 Mg at 3.53–3.57 Å, 9 Pr at 3.54–3.81 Å
Mg ×6 at 0.7889 0.8944 0.8633; neighbours 3 Mg at 3.09–3.13 Å, 9 Pr at 3.38–3.62 Å
Mg ×2 at 0.0000 0.0000 0.2506; neighbours 3 Mg at 3.09 Å, 9 Pr at 3.39–3.61 Å
Ni ×6 at 0.1432 0.8568 0.5636; neighbours 9 Pr at 2.79–3.67 Å
Ni ×2 at 0.6667 0.3333 0.8635; neighbours 9 Pr at 2.85–3.58 Å
Ni ×6 at 0.5216 0.0432 0.7099; neighbours 9 Pr at 2.85–3.54 Å
Volume 940.9 Å³ per formula unit, formation energy -608 kJ/mol

* * *

CaNdHg2
Space group Fm-3m (No. 225), 16 atoms in the conventional cell
Cell: a = 7.480 Å
Ca ×4 at 0.0000 0.0000 0.0000; neighbours 8 Hg at 3.24 Å, 6 Nd at 3.74 Å
Nd ×4 at 0.5000 0.5000 0.5000; neighbours 8 Hg at 3.24 Å, 6 Ca at 3.74 Å
Hg ×8 at 0.2500 0.7500 0.2500; neighbours 4 Ca at 3.24 Å, 4 Nd at 3.24 Å
Volume 104.6 Å³ per formula unit, formation energy -246 kJ/mol

BaNi4YO7
Space group Cc (No. 9), 52 atoms in the conventional cell
Cell: a = 6.398 Å, b = 10.593 Å, c = 10.163 Å, β = 90.49 °
Ba ×4 at 0.9910 0.6774 0.4884; neighbours 12 O at 2.73–3.61 Å
Y ×4 at 0.9975 0.6574 0.1226; neighbours 6 O at 2.21–2.33 Å
Ni ×4 at 0.2381 0.5814 0.8018; neighbours 4 O at 1.92–1.97 Å
Ni ×4 at 0.0115 0.1684 0.3109; neighbours 4 O at 1.90–1.98 Å
Ni ×4 at 0.7502 0.6007 0.8064; neighbours 4 O at 1.90–1.96 Å
Ni ×4 at 0.0012 0.0036 0.5558; neighbours 4 O at 1.84–1.91 Å
O ×4 at 0.2486 0.5601 0.9924; neighbours 2 Ni at 1.86–1.95 Å, 1 Y at 2.33 Å, 2 Ba at 3.01–3.18 Å
O ×4 at 0.0551 0.1663 0.5017; neighbours 2 Ni at 1.84–1.96 Å, 1 Y at 2.27 Å, 2 Ba at 2.80–3.61 Å
O ×4 at 0.7125 0.6028 0.9974; neighbours 2 Ni at 1.86–1.96 Å, 1 Y at 2.29 Å, 2 Ba at 2.73–3.46 Å
O ×4 at 0.0040 0.9926 0.2439; neighbours 4 Ni at 1.91–1.98 Å
O ×4 at 0.2333 0.2809 0.7693; neighbours 2 Ni at 1.90–1.95 Å, 1 Y at 2.21 Å, 2 Ba at 2.76–3.49 Å
O ×4 at 0.9829 0.4657 0.2138; neighbours 2 Ni at 1.90–1.92 Å, 1 Y at 2.23 Å, 2 Ba at 2.75–3.58 Å
O ×4 at 0.7738 0.2585 0.7616; neighbours 2 Ni at 1.92–1.93 Å, 1 Y at 2.21 Å, 2 Ba at 2.77–3.41 Å
Volume 172.2 Å³ per formula unit, formation energy -2355 kJ/mol

SrNiPrBiO6
Space group F-43m (No. 216), 40 atoms in the conventional cell
Cell: a = 8.019 Å
Sr ×4 at 0.2500 0.2500 0.2500; neighbours 12 O at 2.84 Å
Pr ×4 at 0.2500 0.2500 0.7500; neighbours 12 O at 2.84 Å
Ni ×4 at 0.0000 0.5000 0.0000; neighbours 6 O at 1.98 Å
Bi ×4 at 0.5000 0.5000 0.0000; neighbours 6 O at 2.03 Å
O ×24 at 0.2527 0.0000 0.0000; neighbours 1 Ni at 1.98 Å, 1 Bi at 2.03 Å, 2 Sr at 2.84 Å, 2 Pr at 2.84 Å
Volume 128.9 Å³ per formula unit, formation energy -1999 kJ/mol